# Relaxed crystal structures (computed, ±0.05 eV/atom)

ErLuCu2
Space group Fm-3m (No. 225), 16 atoms in the conventional cell
Cell: a = 6.790 Å
Er ×4 at 0.0000 0.0000 0.5000
Lu ×4 at 0.5000 0.5000 0.0000
Cu ×8 at 0.2500 0.2500 0.7500
Volume 78.3 Å³ per formula unit, formation energy -0.252 eV/atom
Same arrangement of atoms: Mg2CeTm, LiPmHg2

CuErMo2O8
Space group Pbca (No. 61), 96 atoms in the conventional cell
Cell: a = 9.252 Å, b = 10.689 Å, c = 13.653 Å
Er ×8 at 0.9755 0.3377 0.6429
Cu ×8 at 0.7528 0.4544 0.0045
Mo ×8 at 0.5848 0.3004 0.5734
Mo ×8 at 0.7408 0.0930 0.7860
O ×8 at 0.9427 0.3832 0.9784
O ×8 at 0.7617 0.3745 0.5637
O ×8 at 0.5704 0.1484 0.5175
O ×8 at 0.6131 0.9959 0.7308
O ×8 at 0.8368 0.1721 0.6922
O ×8 at 0.5478 0.2887 0.6987
O ×8 at 0.8525 0.9921 0.8551
O ×8 at 0.6573 0.1962 0.8705
Volume 168.8 Å³ per formula unit, formation energy -2.260 eV/atom

Er2NiCu
Space group Amm2 (No. 38), 8 atoms in the conventional cell
Cell: a = 4.337 Å, b = 3.616 Å, c = 10.106 Å
Er ×2 at 0.5000 0.5000 0.6398
Er ×2 at 0.0000 0.0000 0.8595
Cu ×2 at 0.5000 0.5000 0.9270
Ni ×2 at 0.0000 0.0000 0.5737
Volume 79.2 Å³ per formula unit, formation energy -0.351 eV/atom


# Relaxed crystal structures (±1.2 kcal/mol per atom)

ErNiCu
Space group Imma (No. 74), 12 atoms in the conventional cell
Cell: a = 5.034 Å, b = 5.176 Å, c = 7.193 Å
Er ×4 at 0.0000 0.7500 0.1264; neighbours 6 Ni at 2.97 Å, 6 Cu at 2.99–3.01 Å, 4 Er at 3.08–3.16 Å
Cu ×4 at 0.7500 0.7500 0.7500; neighbours 2 Cu at 2.52 Å, 4 Ni at 2.55 Å, 6 Er at 2.99–3.01 Å
Ni ×4 at 0.5000 0.0000 0.0000; neighbours 4 Cu at 2.55 Å, 2 Ni at 2.59 Å, 6 Er at 2.97 Å
Volume 46.9 Å³ per formula unit, formation energy -22 kcal/mol

Cu2ErO4
Space group C2/c (No. 15), 28 atoms in the conventional cell
Cell: a = 7.735 Å, b = 9.518 Å, c = 5.558 Å, β = 133.26 °
Er ×4 at 0.5000 0.3754 0.7500; neighbours 8 O at 2.33–2.37 Å
Cu ×4 at 0.7500 0.2500 0.5000; neighbours 4 O at 1.83–1.85 Å
Cu ×4 at 0.0000 0.5000 0.5000; neighbours 4 O at 1.93–1.95 Å
O ×8 at 0.1556 0.3198 0.2014; neighbours 2 Cu at 1.83–1.95 Å, 2 Er at 2.33–2.35 Å
O ×8 at 0.2924 0.5741 0.4067; neighbours 2 Cu at 1.85–1.93 Å, 2 Er at 2.34–2.37 Å
Volume 74.5 Å³ per formula unit, formation energy -314 kcal/mol

Sr2Cu3Pb2ErO8
Space group P4/mmm (No. 123), 16 atoms in the conventional cell
Cell: a = 3.787 Å, c = 15.669 Å
Sr ×2 at 0.0000 0.0000 0.7803; neighbours 9 O at 2.54–2.77 Å
Er ×1 at 0.0000 0.0000 0.0000; neighbours 8 O at 2.37 Å
Cu ×1 at 0.0000 0.0000 0.5000; neighbours 2 O at 1.85 Å
Cu ×2 at 0.5000 0.5000 0.8968; neighbours 5 O at 1.90–2.31 Å
Pb ×2 at 0.5000 0.5000 0.3862; neighbours 5 O at 2.13–2.68 Å
O ×4 at 0.0000 0.5000 0.9093; neighbours 2 Cu at 1.90 Å, 2 Er at 2.37 Å, 2 Sr at 2.77 Å
O ×2 at 0.0000 0.0000 0.3817; neighbours 1 Cu at 1.85 Å, 1 Sr at 2.54 Å, 4 Pb at 2.68 Å
O ×2 at 0.5000 0.5000 0.7496; neighbours 1 Pb at 2.13 Å, 1 Cu at 2.31 Å, 4 Sr at 2.72 Å
Volume 224.7 Å³ per formula unit, formation energy -720 kcal/mol

Cu9Er2Ti12O36
Space group P-3 (No. 147), 59 atoms in the conventional cell
Cell: a = 10.379 Å, c = 6.370 Å
Er ×2 at 0.6667 0.3333 0.6698; neighbours 12 O at 2.52–2.54 Å
Ti ×6 at 0.8385 0.6806 0.8375; neighbours 6 O at 1.87–2.05 Å
Ti ×3 at 0.5000 0.0000 0.5000; neighbours 6 O at 1.94 Å
Ti ×2 at 0.3333 0.6667 0.8412; neighbours 6 O at 1.91–1.98 Å
Ti ×1 at 0.0000 0.0000 0.5000; neighbours 6 O at 1.95 Å
Cu ×3 at 0.5000 0.0000 0.0000; neighbours 4 O at 1.97 Å
Cu ×6 at 0.1689 0.3373 0.6600; neighbours 4 O at 1.94 Å
O ×6 at 0.2267 0.2707 0.9114; neighbours 2 Ti at 1.90 Å, 1 Cu at 1.95 Å
O ×6 at 0.8819 0.5882 0.5895; neighbours 2 Ti at 1.95–2.01 Å, 1 Cu at 1.95 Å, 1 Er at 2.52 Å
O ×6 at 0.5507 0.9244 0.2516; neighbours 2 Ti at 1.95–2.01 Å, 1 Cu at 1.97 Å, 1 Er at 2.54 Å
O ×6 at 0.3154 0.8064 0.0162; neighbours 2 Ti at 1.91–2.05 Å, 1 Cu at 1.97 Å, 1 Er at 2.53 Å
O ×6 at 0.9823 0.1478 0.6684; neighbours 2 Ti at 1.87–1.95 Å, 1 Cu at 1.95 Å
O ×6 at 0.6480 0.4717 0.3538; neighbours 2 Ti at 1.94–1.98 Å, 1 Cu at 1.94 Å, 1 Er at 2.54 Å
Volume 594.2 Å³ per formula unit, formation energy -3549 kcal/mol

CuEr2TiO6
Space group P-6m2 (No. 187), 10 atoms in the conventional cell
Cell: a = 3.614 Å, c = 10.969 Å
Er ×2 at 0.0000 0.0000 0.7208; neighbours 8 O at 2.15–3.06 Å
Ti ×1 at 0.6667 0.3333 0.0000; neighbours 5 O at 1.83–2.09 Å
Cu ×1 at 0.3333 0.6667 0.5000; neighbours 5 O at 1.88–2.09 Å
O ×2 at 0.6667 0.3333 0.8334; neighbours 1 Ti at 1.83 Å, 3 Er at 2.42 Å
O ×2 at 0.3333 0.6667 0.3283; neighbours 1 Cu at 1.88 Å, 3 Er at 2.15 Å
O ×1 at 0.0000 0.0000 0.0000; neighbours 3 Ti at 2.09 Å, 2 Er at 3.06 Å
O ×1 at 0.0000 0.0000 0.5000; neighbours 3 Cu at 2.09 Å, 2 Er at 2.42 Å
Volume 124.1 Å³ per formula unit, formation energy -690 kcal/mol

Er2OsCu
Space group Fm-3m (No. 225), 16 atoms in the conventional cell
Cell: a = 6.747 Å
Er ×8 at 0.7500 0.7500 0.2500; neighbours 4 Os at 2.92 Å, 4 Cu at 2.92 Å, 6 Er at 3.37 Å
Cu ×4 at 0.5000 0.5000 0.5000; neighbours 8 Er at 2.92 Å, 6 Os at 3.37 Å
Os ×4 at 0.0000 0.0000 0.0000; neighbours 8 Er at 2.92 Å, 6 Cu at 3.37 Å
Volume 76.8 Å³ per formula unit, formation energy -26 kcal/mol